Crystal structures (calculated, from a machine-learned potential, ±0.05 eV per atom)

### Na7Y2Ga2SiP5O24
Space group P1 (No. 1), 123 atoms in the conventional cell
Cell: a = 8.890 Å, b = 8.921 Å, c = 21.808 Å, α = 89.93 °, β = 89.60 °, γ = 60.25 °
Na: neighbours 6 to 9 O at 2.23–3.03 Å
Y: neighbours 6 to 7 O at 2.13–2.86 Å
Ga: neighbours 6 O at 1.88–2.13 Å
Si: neighbours 4 O at 1.61–1.63 Å
P: neighbours 4 O at 1.51–1.56 Å
O: neighbours 0 to 1 P at 1.51–1.56 Å, 0 to 1 Ga at 1.88–2.13 Å, 0 to 4 Na at 2.23–3.03 Å, 0 to 2 Y at 2.13–2.86 Å, 0 to 1 Si at 1.61–1.63 Å
Volume 500.5 Å³ per formula unit, formation energy -113.38 eV per formula unit

### ZrCrMo
Space group Imma (No. 74), 12 atoms in the conventional cell
Cell: a = 5.202 Å, b = 5.247 Å, c = 7.372 Å
Zr ×4 at 0.5000 0.7500 0.1239; neighbours 6 Cr at 3.05–3.07 Å, 6 Mo at 3.05 Å, 4 Zr at 3.20 Å
Cr ×4 at 0.2500 0.7500 0.7500; neighbours 2 Cr at 2.60 Å, 4 Mo at 2.61 Å, 6 Zr at 3.05–3.07 Å
Mo ×4 at 0.0000 0.0000 0.0000; neighbours 4 Cr at 2.61 Å, 2 Mo at 2.62 Å, 6 Zr at 3.05 Å
Volume 50.3 Å³ per formula unit, formation energy -0.26 eV per formula unit

### Tm4PdGa12
Space group Im-3m (No. 229), 34 atoms in the conventional cell
Cell: a = 8.472 Å
Tm ×8 at 0.7500 0.7500 0.2500; neighbours 12 Ga at 3.00–3.02 Å, 2 Pd at 3.67 Å, 6 Tm at 4.24 Å
Ga ×12 at 0.0000 0.5000 0.2500; neighbours 8 Ga at 2.74–3.00 Å, 4 Tm at 3.00 Å
Ga ×12 at 0.5000 0.5000 0.2050; neighbours 1 Pd at 2.50 Å, 4 Ga at 2.74 Å, 4 Tm at 3.02 Å
Pd ×2 at 0.0000 0.0000 0.0000; neighbours 6 Ga at 2.50 Å, 8 Tm at 3.67 Å
Volume 304.0 Å³ per formula unit, formation energy -11.45 eV per formula unit

### Fe2PO5
Space group C2/c (No. 15), 32 atoms in the conventional cell
Cell: a = 7.567 Å, b = 7.567 Å, c = 7.211 Å, β = 121.27 °
Fe ×4 at 0.5000 0.0000 0.0000; neighbours 6 O at 1.99–2.04 Å
Fe ×4 at 0.2500 0.2500 0.5000; neighbours 6 O at 2.08 Å
P ×4 at 0.0000 0.1250 0.7500; neighbours 4 O at 1.53 Å
O ×4 at 0.5000 0.8874 0.2500; neighbours 4 Fe at 1.99–2.09 Å
O ×8 at 0.5380 0.7437 0.6024; neighbours 1 P at 1.53 Å, 2 Fe at 2.04–2.09 Å
O ×8 at 0.1886 0.0051 0.8750; neighbours 1 P at 1.53 Å, 2 Fe at 2.04–2.08 Å
Volume 88.2 Å³ per formula unit, formation energy -16.70 eV per formula unit

Crystal structure (±0.03 eV per atom)

BaEuW4O12
Space group P4/mmm (No. 123), 18 atoms in the conventional cell
Cell: a = 5.504 Å, c = 7.780 Å
Ba ×1 at 0.0000 0.0000 0.0000; neighbours 12 O at 2.75–2.78 Å
Eu ×1 at 0.5000 0.5000 0.5000; neighbours 12 O at 2.72–2.75 Å
W ×4 at 0.5000 0.0000 0.7481; neighbours 6 O at 1.93–1.96 Å
O ×8 at 0.7480 0.7480 0.7462; neighbours 2 W at 1.95 Å, 1 Eu at 2.72 Å, 1 Ba at 2.78 Å
O ×2 at 0.5000 0.0000 0.5000; neighbours 2 W at 1.93 Å, 2 Eu at 2.75 Å
O ×2 at 0.5000 0.0000 0.0000; neighbours 2 W at 1.96 Å, 2 Ba at 2.75 Å
Volume 235.7 Å³ per formula unit, formation energy -45.20 eV per formula unit
Same arrangement of atoms: KSmFe4O12, SrCaNi4O12, KNi4LaO12, BaDyMn4O12